Crystal structures (computed, from a machine-learned potential, ±0.04 eV/atom)

### Sn3Te
Space group Pm-3m (No. 221), 4 atoms in the conventional cell
Cell: a = 4.779 Å
Sn ×3; neighbours 8 Sn at 3.38 Å, 4 Te at 3.38 Å
Te ×1; neighbours 12 Sn at 3.38 Å
Volume 109.2 Å³ per formula unit, formation energy 0.094 eV/atom
Same arrangement of atoms: Fe3Pt, Ca3Y, Li3Mg, PmNd3

### Tl9SnTe6
Space group I4/m (No. 87), 32 atoms in the conventional cell
Cell: a = 8.741 Å, c = 12.791 Å
Tl ×16; neighbours 4 Te at 3.14–3.49 Å, 3 Tl at 3.43–3.46 Å
Tl ×2; neighbours 6 Te at 3.31–3.41 Å
Sn ×2; neighbours 6 Te at 3.09–3.16 Å
Te ×8; neighbours 7 Tl at 3.14–3.41 Å, 1 Sn at 3.16 Å
Te ×4; neighbours 1 Sn at 3.09 Å, 5 Tl at 3.31–3.49 Å
Volume 488.6 Å³ per formula unit, formation energy -0.277 eV/atom

### Tl2SnTe5
Space group I4/mcm (No. 140), 32 atoms in the conventional cell
Cell: a = 8.216 Å, c = 15.114 Å
Tl ×4
Tl ×4; neighbours 8 Te at 3.46 Å
Sn ×4; neighbours 4 Te at 2.79 Å
Te ×4; neighbours 4 Te at 2.99 Å
Te ×16; neighbours 1 Sn at 2.79 Å, 1 Te at 2.99 Å, 2 Tl at 3.46 Å
Volume 255.1 Å³ per formula unit, formation energy -0.202 eV/atom

### Tl4SnTe3
Space group I4cm (No. 108), 32 atoms in the conventional cell
Cell: a = 8.721 Å, c = 12.963 Å
Tl ×8; neighbours 5 Te at 3.14–3.51 Å, 4 Tl at 3.45–3.57 Å
Tl ×8; neighbours 3 Te at 3.11–3.42 Å, 3 Tl at 3.45 Å
Sn ×4; neighbours 5 Te at 2.96–3.26 Å
Te ×8; neighbours 6 Tl at 3.11–3.42 Å, 2 Sn at 3.26 Å
Te ×4; neighbours 1 Sn at 2.96 Å, 4 Tl at 3.51 Å
Volume 246.5 Å³ per formula unit, formation energy -0.276 eV/atom

### USnTe
Space group P4/nmm (No. 129), 6 atoms in the conventional cell
Cell: a = 4.227 Å, c = 9.174 Å
U ×2; neighbours 5 Te at 3.12–3.24 Å, 4 Sn at 3.29 Å, 4 U at 4.23 Å
Sn ×2; neighbours 4 Sn at 2.99 Å, 4 U at 3.29 Å
Te ×2; neighbours 5 U at 3.12–3.24 Å
Volume 82.0 Å³ per formula unit, formation energy -0.829 eV/atom

### ZrSnTe
Space group P4/nmm (No. 129), 6 atoms in the conventional cell
Cell: a = 4.046 Å, c = 8.686 Å
Zr ×2; neighbours 5 Te at 3.04–3.09 Å, 4 Sn at 3.06 Å, 4 Zr at 4.05 Å
Sn ×2; neighbours 4 Sn at 2.86 Å, 4 Zr at 3.06 Å
Te ×2; neighbours 5 Zr at 3.04–3.09 Å
Volume 71.1 Å³ per formula unit, formation energy -0.853 eV/atom
Same arrangement of atoms: NdSbTe